Relaxed crystal structures (computed, from a machine-learned potential, ±0.05 eV per atom)

### Zn3As2
Space group I4_1/acd (No. 142), 160 atoms in the conventional cell
Cell: a = 11.744 Å, c = 23.579 Å
Zn ×32; neighbours 4 As at 2.45–2.75 Å, 1 Zn at 2.82 Å
Zn ×32; neighbours 4 As at 2.34–2.61 Å
Zn ×32; neighbours 4 As at 2.46–2.72 Å
As ×8; neighbours 4 Zn at 2.34 Å
As ×8; neighbours 8 Zn at 2.72–2.75 Å
As ×16; neighbours 6 Zn at 2.45–2.59 Å
As ×16; neighbours 6 Zn at 2.46–2.59 Å
As ×16; neighbours 6 Zn at 2.48–2.61 Å
Volume 101.6 Å³ per formula unit, formation energy -0.76 eV per formula unit

---

### NiLa5Re3O16
Space group P-1 (No. 2), 25 atoms in the conventional cell
Cell: a = 5.606 Å, b = 5.608 Å, c = 10.116 Å, α = 93.61 °, β = 93.17 °, γ = 90.77 °
La ×1; neighbours 10 O at 2.39–3.27 Å
La ×2; neighbours 12 O at 2.40–3.31 Å
La ×2; neighbours 12 O at 2.41–3.23 Å
Re ×1; neighbours 6 O at 1.92–2.02 Å
Re ×2; neighbours 6 O at 1.90–2.07 Å, 1 Re at 2.38 Å
Ni ×1; neighbours 6 O at 2.06–2.11 Å
O ×2; neighbours 2 Re at 1.96–2.03 Å, 3 La at 2.56–3.08 Å
O ×2; neighbours 1 Re at 1.94 Å, 3 La at 2.39–2.44 Å
O ×2; neighbours 1 Ni at 2.06 Å, 1 Re at 2.07 Å, 4 La at 2.41–3.23 Å
O ×2; neighbours 1 Re at 1.92 Å, 5 La at 2.44–3.27 Å
O ×2; neighbours 1 Re at 1.91 Å, 3 La at 2.53–2.64 Å
O ×2; neighbours 1 Re at 1.90 Å, 3 La at 2.55–2.61 Å
O ×2; neighbours 1 Re at 2.02 Å, 1 Ni at 2.06 Å, 4 La at 2.52–3.16 Å
O ×2; neighbours 1 Re at 1.97 Å, 1 Ni at 2.11 Å, 4 La at 2.42–3.31 Å
Volume 316.8 Å³ per formula unit, formation energy -68.82 eV per formula unit


Crystal structures of KZnAs (±0.5 kcal/mol)

1) P-6m2, 78.4 Å³ per formula unit, energy above the lowest 0.8 kcal/mol; a = 4.206 Å, c = 5.121 Å
   K (0.667, 0.333, 0.500): 6 As at 3.53 Å, 6 Zn at 3.53 Å, 6 K at 4.21 Å
   Zn (0.000, 0.000, 0.000): 3 As at 2.43 Å, 6 K at 3.53 Å
   As (0.333, 0.667, 0.000): 3 Zn at 2.43 Å, 6 K at 3.53 Å

2) P6_3/mmc, 77.8 Å³ per formula unit, energy above the lowest 0.0 kcal/mol; a = 4.218 Å, c = 10.098 Å
   K (0.000, 0.000, 0.000): 6 Zn at 3.51 Å, 6 As at 3.51 Å, 8 K at 4.22–5.05 Å
   Zn (0.333, 0.667, 0.750): 3 As at 2.43 Å, 6 K at 3.51 Å
   As (0.333, 0.667, 0.250): 3 Zn at 2.43 Å, 6 K at 3.51 Å


Relaxed crystal structure (±0.03 eV per atom)

Zn2Mn3AsO12
Space group Cm (No. 8), 36 atoms in the conventional cell
Cell: a = 17.145 Å, b = 2.917 Å, c = 8.376 Å, β = 99.01 °
Mn ×2 at 0.4855 0.5000 0.9965; neighbours 6 O at 1.85–2.08 Å
Mn ×2 at 0.4228 0.0000 0.2509; neighbours 6 O at 1.81–2.05 Å
Mn ×2 at 0.0261 0.5000 0.6636; neighbours 5 O at 1.90–2.04 Å
Zn ×2 at 0.3516 0.5000 0.5062; neighbours 5 O at 1.90–2.21 Å
Zn ×2 at 0.1804 0.0000 0.5198; neighbours 4 O at 1.81–2.11 Å
As ×2 at 0.1542 0.5000 0.1497; neighbours 4 O at 1.62–1.75 Å
O ×2 at 0.1463 0.5000 0.3404; neighbours 1 As at 1.62 Å, 2 Zn at 2.11 Å
O ×2 at 0.4379 0.0000 0.4700; neighbours 2 Mn at 1.81–2.04 Å, 2 Zn at 2.13 Å
O ×2 at 0.2870 0.0000 0.5513; neighbours 3 Zn at 1.81–1.90 Å
O ×2 at 0.2202 0.5000 0.8221; neighbours 1 O at 1.21 Å
O ×2 at 0.4973 0.5000 0.2208; neighbours 3 Mn at 1.86–1.98 Å
O ×2 at 0.4788 0.5000 0.7715; neighbours 3 Mn at 1.87–1.96 Å
O ×2 at 0.3539 0.5000 0.2427; neighbours 2 Mn at 1.87 Å, 1 Zn at 2.21 Å
O ×2 at 0.0886 0.0000 0.6131; neighbours 1 Zn at 1.86 Å, 2 Mn at 1.90 Å
O ×2 at 0.4201 0.0000 0.0055; neighbours 3 Mn at 1.85–2.05 Å
O ×2 at 0.0724 0.5000 0.0085; neighbours 1 As at 1.69 Å, 2 Mn at 2.08 Å
O ×2 at 0.2034 0.0000 0.1052; neighbours 2 As at 1.75 Å
O ×2 at 0.2905 0.5000 0.8669; neighbours 1 O at 1.21 Å
Volume 206.9 Å³ per formula unit, formation energy -25.46 eV per formula unit


Crystal structures of Mg2ZnAs2 (±0.8 kcal/mol)

A) P3m1, 99.2 Å³ per formula unit, energy above the lowest 0.0 kcal/mol
   Mg: 6 As at 2.82–2.89 Å, 3 Mg at 3.41 Å
   Mg: 4 As at 2.56–2.64 Å, 3 Zn at 2.97 Å, 3 Mg at 3.41 Å
   Zn: 4 As at 2.54–2.70 Å, 3 Mg at 2.97 Å
   As: 3 Zn at 2.54 Å, 4 Mg at 2.64–2.89 Å
   As: 6 Mg at 2.56–2.82 Å, 1 Zn at 2.70 Å

B) P-3m1, 101.0 Å³ per formula unit, energy above the lowest 21.2 kcal/mol
   Mg: 4 As at 2.58–2.76 Å, 3 Mg at 3.10 Å
   Zn: 6 As at 2.84 Å
   As: 4 Mg at 2.58–2.76 Å, 3 Zn at 2.84 Å


Relaxed crystal structures (±5 kJ/mol per atom)

Na2MgZn5As6O24
Space group C2 (No. 5), 76 atoms in the conventional cell
Cell: a = 12.022 Å, b = 11.764 Å, c = 6.799 Å, β = 112.81 °
Na ×2 at 0.0000 0.0344 0.0000; neighbours 8 O at 2.26–3.00 Å
Na ×2 at 0.0000 0.9891 0.5000; neighbours 6 O at 2.27–2.80 Å
Mg ×2 at 0.0000 0.7087 0.0000; neighbours 6 O at 2.08–2.12 Å
Zn ×4 at 0.2999 0.3375 0.1364; neighbours 6 O at 1.97–2.18 Å
Zn ×4 at 0.7037 0.6617 0.3680; neighbours 6 O at 1.98–2.17 Å
Zn ×2 at 0.0000 0.2920 0.5000; neighbours 6 O at 2.10–2.14 Å
As ×4 at 0.7185 0.6128 0.8586; neighbours 4 O at 1.67–1.71 Å
As ×4 at 0.2832 0.3862 0.6449; neighbours 4 O at 1.67–1.72 Å
As ×2 at 0.0000 0.3329 0.0000; neighbours 4 O at 1.69–1.72 Å
As ×2 at 0.0000 0.6656 0.5000; neighbours 4 O at 1.68–1.72 Å
O ×4 at 0.7109 0.6873 0.0638; neighbours 1 As at 1.68 Å, 2 Zn at 2.03–2.12 Å, 1 Na at 3.00 Å
O ×4 at 0.2890 0.3131 0.4370; neighbours 1 As at 1.68 Å, 2 Zn at 2.02–2.12 Å
O ×4 at 0.0337 0.2519 0.2206; neighbours 1 As at 1.69 Å, 2 Zn at 2.14–2.17 Å, 1 Na at 2.91 Å
O ×4 at 0.9662 0.7445 0.2780; neighbours 1 As at 1.68 Å, 1 Mg at 2.12 Å, 1 Zn at 2.15 Å
O ×4 at 0.1206 0.4138 0.0074; neighbours 1 As at 1.72 Å, 1 Zn at 2.18 Å
O ×4 at 0.8798 0.5846 0.4941; neighbours 1 As at 1.72 Å, 1 Zn at 2.15 Å
O ×4 at 0.3615 0.4941 0.1600; neighbours 1 As at 1.67 Å, 1 Zn at 1.97 Å, 2 Na at 2.27–2.36 Å
O ×4 at 0.6381 0.5057 0.3348; neighbours 1 As at 1.67 Å, 1 Zn at 1.98 Å, 2 Na at 2.26–2.35 Å
O ×4 at 0.8504 0.8152 0.8758; neighbours 1 As at 1.68 Å, 1 Mg at 2.08 Å, 1 Zn at 2.10 Å
O ×4 at 0.1496 0.1808 0.6236; neighbours 1 As at 1.69 Å, 2 Zn at 2.09–2.12 Å, 1 Na at 2.80 Å
O ×4 at 0.8645 0.5843 0.8919; neighbours 1 As at 1.71 Å, 1 Mg at 2.10 Å
O ×4 at 0.1367 0.4151 0.6124; neighbours 1 As at 1.72 Å, 1 Zn at 2.10 Å
Volume 443.1 Å³ per formula unit, formation energy -5674 kJ/mol

---

Eu2RuH6
Space group Fm-3m (No. 225), 36 atoms in the conventional cell
Cell: a = 7.477 Å
Eu ×8 at 0.7500 0.7500 0.2500; neighbours 12 H at 2.65 Å
H ×24 at 0.0000 0.0000 0.2704; neighbours 1 Ru at 1.72 Å, 4 Eu at 2.65 Å
Ru ×4 at 0.5000 0.0000 0.0000; neighbours 6 H at 1.72 Å
Volume 104.5 Å³ per formula unit, formation energy -542 kJ/mol
Same arrangement of atoms: Eu2FeH6, Cs2ZrCl6, Rb2VCl6, Ba2OsH6

---

PbZrS3
Space group Pnma (No. 62), 20 atoms in the conventional cell
Cell: a = 9.052 Å, b = 3.748 Å, c = 13.825 Å
Zr ×4 at 0.6671 0.7500 0.4504; neighbours 6 S at 2.51–2.59 Å
Pb ×4 at 0.0205 0.7500 0.6737; neighbours 6 S at 2.71–3.38 Å
S ×4 at 0.5107 0.7500 0.6064; neighbours 3 Zr at 2.58 Å, 1 Pb at 3.04 Å
S ×4 at 0.6672 0.7500 0.0112; neighbours 2 Zr at 2.54 Å, 3 Pb at 2.88–3.38 Å
S ×4 at 0.7269 0.2500 0.7827; neighbours 1 Zr at 2.51 Å, 2 Pb at 2.71 Å
Volume 117.3 Å³ per formula unit, formation energy -611 kJ/mol


### ZnCuAsO5
Space group Pnma (No. 62), 32 atoms in the conventional cell
Cell: a = 7.831 Å, b = 5.757 Å, c = 8.676 Å
Zn ×4 at 0.4886 0.7500 0.3059; neighbours 4 O at 1.88–2.03 Å
Cu ×4 at 0.5000 0.0000 0.0000; neighbours 6 O at 1.85–2.40 Å
As ×4 at 0.8309 0.2500 0.1587; neighbours 4 O at 1.65–1.75 Å
O ×4 at 0.6225 0.2500 0.0856; neighbours 1 As at 1.75 Å, 2 Cu at 1.88 Å
O ×4 at 0.9744 0.2500 0.0200; neighbours 1 As at 1.65 Å, 1 Zn at 1.88 Å
O ×8 at 0.8392 0.4909 0.2648; neighbours 1 As at 1.67 Å, 1 Zn at 1.99 Å, 1 Cu at 2.40 Å
O ×4 at 0.6037 0.7500 0.0957; neighbours 2 Cu at 1.85 Å, 1 Zn at 2.03 Å
Volume 97.8 Å³ per formula unit, formation energy −942 kJ/mol

### LiCO2
Space group P2_1/c (No. 14), 16 atoms in the conventional cell
Cell: a = 3.294 Å, b = 5.122 Å, c = 9.233 Å, β = 104.56 °
Li ×4 at 0.3664 0.5261 0.7910; neighbours 5 O at 1.94–2.31 Å
C ×4 at 0.9048 0.3650 0.5103; neighbours 2 O at 1.25 Å, 1 C at 1.55 Å
O ×4 at 0.0190 0.2642 0.6382; neighbours 1 C at 1.26 Å, 3 Li at 1.99–2.31 Å
O ×4 at 0.6484 0.2739 0.3988; neighbours 1 C at 1.25 Å, 2 Li at 1.94–2.02 Å
Volume 37.7 Å³ per formula unit, formation energy −695 kJ/mol

### Ca2LaSbO6
Space group Pn-3 (No. 201), 40 atoms in the conventional cell, origin choice 2
Cell: a = 8.303 Å
Ca ×2 at 0.2500 0.2500 0.2500; neighbours 12 O at 2.92 Å
Ca ×6 at 0.7500 0.7500 0.2500; neighbours 8 O at 2.32–3.09 Å
La ×4 at 0.5000 0.5000 0.5000; neighbours 6 O at 2.36 Å
Sb ×4 at 0.0000 0.0000 0.0000; neighbours 6 O at 1.98 Å
O ×24 at 0.9543 0.0601 0.2263; neighbours 1 Sb at 1.98 Å, 3 Ca at 2.32–3.09 Å, 1 La at 2.36 Å
Volume 143.1 Å³ per formula unit, formation energy −2752 kJ/mol
Same arrangement of atoms: LaEu2NbO6, Sr2LaNbO6, LaEu2SbO6, Sr2CeNbO6

### Dy5Au2Sb
Space group I4/mcm (No. 140), 32 atoms in the conventional cell
Cell: a = 7.888 Å, c = 13.108 Å
Dy ×4 at 0.0000 0.0000 0.0000; neighbours 4 Au at 3.07 Å, 2 Sb at 3.28 Å, 8 Dy at 3.53 Å
Dy ×16 at 0.1571 0.6571 0.3554; neighbours 3 Au at 2.99 Å, 2 Sb at 3.28 Å, 11 Dy at 3.45–4.21 Å
Sb ×4 at 0.5000 0.5000 0.2500; neighbours 10 Dy at 3.28 Å
Au ×8 at 0.6359 0.1359 0.5000; neighbours 8 Dy at 2.99–3.07 Å, 1 Au at 3.03 Å
Volume 203.9 Å³ per formula unit, formation energy −634 kJ/mol
Same arrangement of atoms: Ho5Au2Bi, Lu5Ni2Bi, Ho5Au2Sb, Tb5Au2Sb


Crystal structures of ZnCuAsO5 (±5 kJ/mol)

A) Pnnm, 106.9 Å³ per formula unit, relative energy 0.0 kJ/mol; a = 8.613 Å, b = 8.659 Å, c = 5.736 Å
   Zn (0.115, 0.642, 0.500): 5 O at 1.93–2.21 Å
   Cu (0.500, 0.500, 0.753): 4 O at 1.81–1.91 Å
   As (0.747, 0.728, 0.500): 4 O at 1.65–1.74 Å
   O (0.891, 0.599, 0.500): 1 As at 1.68 Å, 2 Zn at 1.96–2.08 Å
   O (0.576, 0.621, 0.500): 1 As at 1.74 Å, 2 Cu at 1.91 Å
   O (0.753, 0.836, 0.738): 1 As at 1.65 Å, 1 Zn at 1.93 Å
   O (0.073, 0.893, 0.500): 2 Cu at 1.81 Å, 1 Zn at 2.21 Å

B) Pnma, 97.8 Å³ per formula unit, relative energy 53.0 kJ/mol; a = 7.831 Å, b = 5.757 Å, c = 8.676 Å
   Zn (0.489, 0.750, 0.306): 4 O at 1.88–2.03 Å
   Cu (0.500, 0.000, 0.000): 6 O at 1.85–2.40 Å
   As (0.831, 0.250, 0.159): 4 O at 1.65–1.75 Å
   O (0.623, 0.250, 0.086): 1 As at 1.75 Å, 2 Cu at 1.88 Å
   O (0.974, 0.250, 0.020): 1 As at 1.65 Å, 1 Zn at 1.88 Å
   O (0.839, 0.491, 0.265): 1 As at 1.67 Å, 1 Zn at 1.99 Å, 1 Cu at 2.40 Å
   O (0.604, 0.750, 0.096): 2 Cu at 1.85 Å, 1 Zn at 2.03 Å